## Crystal structures (calculated, ±0.05 eV per atom)

### Na5H7Se4O18
Space group P1 (No. 1), 34 atoms in the conventional cell
Cell: a = 5.893 Å, b = 7.236 Å, c = 9.846 Å, α = 102.63 °, β = 98.71 °, γ = 100.39 °
Na ×1 at 0.0254 0.9828 0.9997; neighbours 7 O at 2.26–2.87 Å
Na ×1 at 0.1317 0.1697 0.3923; neighbours 6 O at 2.33–2.50 Å
Na ×1 at 0.8700 0.8326 0.5976; neighbours 6 O at 2.36–2.51 Å
Na ×1 at 0.6492 0.7472 0.1959; neighbours 7 O at 2.29–2.77 Å
Na ×1 at 0.3321 0.2668 0.8085; neighbours 7 O at 2.31–2.79 Å
H ×1 at 0.5032 0.0280 0.5077; neighbours 1 O at 1.04 Å
H ×1 at 0.2834 0.5583 0.6187; neighbours 1 O at 1.01 Å
H ×1 at 0.7237 0.4478 0.3762; neighbours 1 O at 1.00 Å
H ×1 at 0.9299 0.3065 0.9320; neighbours 1 O at 0.97 Å
H ×1 at 0.0334 0.6580 0.0892; neighbours 1 O at 0.97 Å
H ×1 at 0.1399 0.3818 0.0602; neighbours 1 O at 0.97 Å
H ×1 at 0.8448 0.5956 0.9493; neighbours 1 O at 0.97 Å
Se ×1 at 0.2558 0.6876 0.3724; neighbours 4 O at 1.63–1.66 Å
Se ×1 at 0.7539 0.3173 0.6292; neighbours 4 O at 1.61–1.71 Å
Se ×1 at 0.4182 0.8027 0.8216; neighbours 4 O at 1.61–1.73 Å
Se ×1 at 0.5934 0.2066 0.1725; neighbours 4 O at 1.61–1.72 Å
O ×1 at 0.5210 0.8299 0.4390; neighbours 1 Se at 1.66 Å, 2 Na at 2.38–2.60 Å
O ×1 at 0.4843 0.1666 0.5529; neighbours 1 H at 1.04 Å, 1 Se at 1.71 Å, 2 Na at 2.42–2.79 Å
O ×1 at 0.0601 0.8192 0.3955; neighbours 1 Se at 1.63 Å, 3 Na at 2.42–2.77 Å
O ×1 at 0.9478 0.1866 0.6036; neighbours 1 Se at 1.62 Å, 3 Na at 2.48–2.68 Å
O ×1 at 0.2225 0.5122 0.4523; neighbours 1 Se at 1.63 Å, 1 Na at 2.36 Å
O ×1 at 0.7716 0.4910 0.5499; neighbours 1 Se at 1.61 Å, 1 Na at 2.36 Å
O ×1 at 0.2514 0.6007 0.2044; neighbours 1 Se at 1.63 Å, 1 Na at 2.41 Å
O ×1 at 0.7346 0.3886 0.7933; neighbours 1 Se at 1.61 Å, 1 Na at 2.42 Å
O ×1 at 0.3120 0.5654 0.7238; neighbours 1 H at 1.01 Å, 1 Se at 1.73 Å, 1 Na at 2.50 Å
O ×1 at 0.6984 0.4427 0.2729; neighbours 1 H at 1.00 Å, 1 Se at 1.72 Å, 1 Na at 2.53 Å
O ×1 at 0.2308 0.9214 0.7635; neighbours 1 Se at 1.63 Å, 3 Na at 2.37–2.77 Å
O ×1 at 0.7893 0.0883 0.2193; neighbours 1 Se at 1.63 Å, 3 Na at 2.33–2.79 Å
O ×1 at 0.4060 0.7861 0.9806; neighbours 1 Se at 1.61 Å, 2 Na at 2.47–2.87 Å
O ×1 at 0.5813 0.2324 0.0140; neighbours 1 Se at 1.61 Å, 1 Na at 2.40 Å
O ×1 at 0.6801 0.8744 0.7945; neighbours 1 Se at 1.62 Å, 2 Na at 2.37–2.51 Å
O ×1 at 0.3412 0.1268 0.2091; neighbours 1 Se at 1.62 Å, 2 Na at 2.33–2.45 Å
O ×1 at 0.0839 0.2880 0.9686; neighbours 2 H at 0.97 Å, 2 Na at 2.27–2.31 Å
O ×1 at 0.8955 0.6906 0.0400; neighbours 2 H at 0.97 Å, 2 Na at 2.26–2.29 Å
Volume 394.9 Å³ per formula unit, formation energy -44.38 eV per formula unit

---

### NaH3Se2O6
Space group Pc (No. 7), 24 atoms in the conventional cell
Cell: a = 5.745 Å, b = 4.746 Å, c = 11.720 Å, β = 118.30 °
Na ×2 at 0.0158 0.7257 0.4970; neighbours 6 O at 2.33–2.48 Å
H ×2 at 0.2338 0.1945 0.6792; neighbours 1 O at 1.01 Å
H ×2 at 0.7285 0.2040 0.3328; neighbours 1 O at 1.02 Å
H ×2 at 0.5459 0.7013 0.5146; neighbours 1 O at 1.00 Å
Se ×2 at 0.6644 0.3598 0.6743; neighbours 3 O at 1.67–1.78 Å
Se ×2 at 0.3344 0.1541 0.3348; neighbours 3 O at 1.64–1.76 Å
O ×2 at 0.3132 0.0509 0.9421; neighbours 1 Se at 1.64 Å, 1 Na at 2.35 Å
O ×2 at 0.6790 0.4532 0.0458; neighbours 1 H at 1.00 Å, 1 Se at 1.78 Å, 1 Na at 2.42 Å
O ×2 at 0.3644 0.5423 0.1490; neighbours 1 Se at 1.67 Å, 1 Na at 2.33 Å
O ×2 at 0.6456 0.9589 0.8578; neighbours 1 H at 1.02 Å, 1 Se at 1.76 Å, 1 Na at 2.48 Å
O ×2 at 0.8660 0.5510 0.8032; neighbours 1 Se at 1.67 Å, 1 Na at 2.40 Å
O ×2 at 0.1419 0.9805 0.1875; neighbours 1 H at 1.01 Å, 1 Se at 1.75 Å, 1 Na at 2.43 Å
Volume 140.7 Å³ per formula unit, formation energy -14.02 eV per formula unit

---

### Na5H7Se4O18
Space group Cc (No. 9), 136 atoms in the conventional cell
Cell: a = 17.810 Å, b = 13.147 Å, c = 7.033 Å, β = 101.49 °
Na ×4 at 0.5931 0.1603 0.9400; neighbours 6 O at 2.35–2.46 Å
Na ×4 at 0.4045 0.8471 0.0689; neighbours 6 O at 2.36–2.47 Å
Na ×4 at 0.4986 0.4938 0.2506; neighbours 6 O at 2.32–2.58 Å
Na ×4 at 0.2035 0.1700 0.8135; neighbours 6 O at 2.30–2.54 Å
Na ×4 at 0.7988 0.8255 0.1903; neighbours 6 O at 2.32–2.57 Å
H ×4 at 0.5587 0.6350 0.5084; neighbours 1 O at 0.97 Å
H ×4 at 0.4392 0.3626 0.4951; neighbours 1 O at 0.97 Å
H ×4 at 0.2938 0.9916 0.9333; neighbours 1 O at 1.03 Å
H ×4 at 0.7069 0.0119 0.0640; neighbours 1 O at 1.01 Å
H ×4 at 0.4792 0.6835 0.4803; neighbours 1 O at 0.97 Å
H ×4 at 0.5195 0.3182 0.5211; neighbours 1 O at 0.97 Å
H ×4 at 0.5124 0.0224 0.2765; neighbours 1 O at 1.05 Å
Se ×4 at 0.1894 0.8897 0.8263; neighbours 4 O at 1.61–1.71 Å
Se ×4 at 0.8093 0.1125 0.1765; neighbours 4 O at 1.61–1.72 Å
Se ×4 at 0.5995 0.1305 0.4642; neighbours 4 O at 1.61–1.70 Å
Se ×4 at 0.4033 0.8742 0.5453; neighbours 4 O at 1.62–1.65 Å
O ×4 at 0.2773 0.9191 0.9617; neighbours 1 H at 1.03 Å, 1 Se at 1.71 Å, 1 Na at 2.43 Å
O ×4 at 0.7213 0.0839 0.0365; neighbours 1 H at 1.01 Å, 1 Se at 1.72 Å, 1 Na at 2.46 Å
O ×4 at 0.6524 0.3203 0.9762; neighbours 1 Se at 1.63 Å, 2 Na at 2.35–2.37 Å
O ×4 at 0.3469 0.6827 0.0293; neighbours 1 Se at 1.63 Å, 2 Na at 2.37–2.39 Å
O ×4 at 0.2027 0.8221 0.6444; neighbours 1 Se at 1.61 Å, 2 Na at 2.33–2.57 Å
O ×4 at 0.7933 0.1779 0.3578; neighbours 1 Se at 1.61 Å, 2 Na at 2.32–2.54 Å
O ×4 at 0.5643 0.0159 0.3756; neighbours 1 H at 1.05 Å, 1 Se at 1.70 Å, 1 Na at 2.40 Å
O ×4 at 0.4420 0.9823 0.6338; neighbours 1 Se at 1.65 Å, 1 Na at 2.36 Å
O ×4 at 0.1444 0.9956 0.7700; neighbours 1 Se at 1.62 Å, 2 Na at 2.52–2.58 Å
O ×4 at 0.8532 0.0057 0.2309; neighbours 1 Se at 1.62 Å, 2 Na at 2.55–2.57 Å
O ×4 at 0.6074 0.2005 0.2808; neighbours 1 Se at 1.61 Å, 2 Na at 2.39–2.42 Å
O ×4 at 0.3921 0.8013 0.7241; neighbours 1 Se at 1.62 Å, 2 Na at 2.33–2.47 Å
O ×4 at 0.5427 0.1796 0.5931; neighbours 1 Se at 1.62 Å, 2 Na at 2.44–2.46 Å
O ×4 at 0.4573 0.8188 0.4132; neighbours 1 Se at 1.64 Å, 2 Na at 2.40–2.45 Å
O ×4 at 0.5050 0.6179 0.4986; neighbours 2 H at 0.97 Å, 2 Na at 2.32–2.37 Å
O ×4 at 0.4923 0.3824 0.5028; neighbours 2 H at 0.97 Å, 2 Na at 2.32–2.37 Å
O ×4 at 0.6796 0.0965 0.6029; neighbours 1 Se at 1.62 Å, 1 Na at 2.33 Å
O ×4 at 0.3221 0.9046 0.4014; neighbours 1 Se at 1.64 Å, 1 Na at 2.30 Å
Volume 403.4 Å³ per formula unit, formation energy -44.36 eV per formula unit

---

### Na4Sn2H26Se6O13
Space group P-1 (No. 2), 102 atoms in the conventional cell
Cell: a = 7.125 Å, b = 10.292 Å, c = 18.919 Å, α = 78.70 °, β = 85.82 °, γ = 72.60 °
Na ×2 at 0.5190 0.4828 0.9073; neighbours 5 O at 2.32–2.46 Å, 2 Se at 3.52–3.72 Å
Na ×2 at 0.2181 0.8084 0.7952; neighbours 5 O at 2.35–2.41 Å, 1 Se at 3.11 Å
Na ×2 at 0.8332 0.0838 0.7069; neighbours 6 O at 2.34–2.45 Å
Na ×2 at 0.3905 0.9939 0.5915; neighbours 5 O at 2.37–2.46 Å, 1 Se at 3.13 Å
Sn ×2 at 0.8874 0.8654 0.0116; neighbours 4 Se at 2.46–2.60 Å
Sn ×2 at 0.3149 0.5686 0.5600; neighbours 4 Se at 2.47–2.59 Å
H ×2 at 0.2252 0.4301 0.0199; neighbours 1 O at 0.98 Å
H ×2 at 0.1634 0.5778 0.9755; neighbours 1 O at 0.97 Å
H ×2 at 0.7550 0.3785 0.7933; neighbours 1 O at 0.98 Å
H ×2 at 0.9147 0.3746 0.8457; neighbours 1 O at 0.98 Å
H ×2 at 0.2896 0.5250 0.7632; neighbours 1 O at 0.97 Å
H ×2 at 0.1898 0.5262 0.8364; neighbours 1 O at 0.97 Å
H ×2 at 0.5701 0.7492 0.8918; neighbours 1 O at 0.97 Å
H ×2 at 0.3730 0.7734 0.9319; neighbours 1 O at 0.97 Å
H ×2 at 0.9159 0.7779 0.7171; neighbours 1 O at 0.97 Å
H ×2 at 0.0423 0.8382 0.6583; neighbours 1 O at 0.97 Å
H ×2 at 0.5694 0.7860 0.7079; neighbours 1 O at 0.97 Å
H ×2 at 0.5061 0.9225 0.7367; neighbours 1 O at 0.98 Å
H ×2 at 0.1171 0.1048 0.8149; neighbours 1 O at 0.98 Å
H ×2 at 0.9521 0.0450 0.8456; neighbours 1 O at 0.97 Å
H ×2 at 0.5066 0.0750 0.8200; neighbours 1 O at 0.97 Å
H ×2 at 0.6813 0.9418 0.8311; neighbours 1 O at 0.97 Å
H ×2 at 0.7300 0.3716 0.6746; neighbours 1 O at 0.97 Å
H ×2 at 0.5504 0.3415 0.7142; neighbours 1 O at 0.98 Å
H ×2 at 0.0063 0.1779 0.5738; neighbours 1 O at 0.97 Å
H ×2 at 0.0996 0.2363 0.6269; neighbours 1 O at 0.97 Å
H ×2 at 0.6420 0.1609 0.5702; neighbours 1 O at 0.97 Å
H ×2 at 0.4827 0.2233 0.6246; neighbours 1 O at 0.97 Å
H ×2 at 0.8012 0.8565 0.5409; neighbours 1 O at 0.97 Å
H ×2 at 0.6627 0.7730 0.5322; neighbours 1 O at 0.97 Å
H ×2 at 0.8897 0.5915 0.6886; neighbours 1 O at 0.97 Å
H ×2 at 0.7936 0.5755 0.7636; neighbours 1 O at 0.98 Å
Se ×2 at 0.2372 0.8718 0.0370; neighbours 2 Sn at 2.58–2.60 Å, 1 Na at 3.52 Å
Se ×2 at 0.7500 0.7593 0.1235; neighbours 1 Sn at 2.46 Å, 1 Na at 3.72 Å
Se ×2 at 0.9008 0.7475 0.9078; neighbours 1 Sn at 2.49 Å, 1 Na at 3.11 Å
Se ×2 at 0.6927 0.5267 0.5558; neighbours 2 Sn at 2.58 Å
Se ×2 at 0.2194 0.4178 0.6661; neighbours 1 Sn at 2.47 Å
Se ×2 at 0.1544 0.8212 0.5376; neighbours 1 Sn at 2.47 Å, 1 Na at 3.13 Å
O ×2 at 0.2766 0.5072 0.9988; neighbours 2 H at 0.97 Å, 2 Na at 2.35–2.41 Å
O ×2 at 0.7831 0.4279 0.8286; neighbours 2 H at 0.98 Å, 1 Na at 2.32 Å
O ×2 at 0.2870 0.5615 0.8071; neighbours 2 H at 0.97 Å, 2 Na at 2.41–2.46 Å
O ×2 at 0.4424 0.7330 0.8915; neighbours 2 H at 0.97 Å, 2 Na at 2.37–2.43 Å
O ×2 at 0.9841 0.8487 0.7058; neighbours 2 H at 0.97 Å, 2 Na at 2.34 Å
O ×2 at 0.4571 0.8668 0.7106; neighbours 2 H at 0.97 Å, 2 Na at 2.38 Å
O ×2 at 0.0458 0.0424 0.8058; neighbours 2 H at 0.97 Å, 2 Na at 2.38 Å
O ×2 at 0.6046 0.0130 0.7937; neighbours 2 H at 0.97 Å, 1 Na at 2.39 Å
O ×2 at 0.6923 0.3195 0.7190; neighbours 2 H at 0.97 Å, 1 Na at 2.38 Å
O ×2 at 0.0717 0.1528 0.6200; neighbours 2 H at 0.97 Å, 2 Na at 2.44–2.46 Å
O ×2 at 0.5783 0.1375 0.6163; neighbours 2 H at 0.97 Å, 2 Na at 2.40–2.45 Å
O ×2 at 0.6653 0.8674 0.5303; neighbours 2 H at 0.97 Å, 2 Na at 2.37–2.45 Å
O ×2 at 0.7973 0.6445 0.7202; neighbours 2 H at 0.97 Å
Volume 649.1 Å³ per formula unit, formation energy -55.36 eV per formula unit

---

### Na4H10TeSe2O16
Space group P2_1/c (No. 14), 66 atoms in the conventional cell
Cell: a = 6.814 Å, b = 11.097 Å, c = 12.183 Å, β = 119.91 °
Na ×4 at 0.3866 0.7881 0.8429; neighbours 5 O at 2.24–2.50 Å
Na ×4 at 0.8298 0.0006 0.8236; neighbours 5 O at 2.29–2.52 Å
Te ×2 at 0.5000 0.0000 0.5000; neighbours 6 O at 1.82–2.05 Å
H ×4 at 0.2761 0.1301 0.9590; neighbours 1 O at 0.97 Å
H ×4 at 0.7881 0.6420 0.1452; neighbours 1 O at 0.99 Å
H ×4 at 0.4448 0.4636 0.3572; neighbours 1 O at 0.98 Å
H ×4 at 0.3795 0.9982 0.7199; neighbours 1 O at 0.97 Å
H ×4 at 0.6023 0.7818 0.0863; neighbours 1 O at 0.98 Å
Se ×4 at 0.0264 0.7151 0.0236; neighbours 3 O at 1.65–1.86 Å
O ×4 at 0.0468 0.8130 0.6618; neighbours 1 Se at 1.65 Å, 1 Na at 2.28 Å
O ×4 at 0.7013 0.1038 0.6189; neighbours 1 Te at 1.82 Å, 2 Na at 2.24–2.47 Å
O ×4 at 0.2635 0.4667 0.0533; neighbours 1 O at 1.47 Å, 1 Te at 2.05 Å
O ×4 at 0.4821 0.9801 0.8085; neighbours 2 H at 0.97 Å, 2 Na at 2.29–2.33 Å
O ×4 at 0.9581 0.6395 0.4975; neighbours 1 Se at 1.66 Å, 2 Na at 2.41–2.46 Å
O ×4 at 0.7331 0.6612 0.9161; neighbours 1 O at 1.47 Å, 1 Se at 1.86 Å, 1 Na at 2.50 Å
O ×4 at 0.5904 0.8621 0.0501; neighbours 2 H at 0.97 Å, 1 Na at 2.34 Å
O ×4 at 0.6325 0.8697 0.6295; neighbours 1 H at 0.99 Å, 1 Te at 1.99 Å, 1 Na at 2.52 Å
Volume 399.3 Å³ per formula unit, formation energy -37.89 eV per formula unit

---

### Na2Zn3H4Se4O14
Space group C2/c (No. 15), 108 atoms in the conventional cell
Cell: a = 15.452 Å, b = 6.526 Å, c = 14.742 Å, β = 105.86 °
Na ×8 at 0.6081 0.8577 0.4855; neighbours 6 O at 2.29–2.69 Å
Zn ×8 at 0.9894 0.8390 0.1184; neighbours 5 O at 1.98–2.24 Å
Zn ×4 at 0.5000 0.8406 0.2500; neighbours 6 O at 2.02–2.25 Å
H ×8 at 0.7068 0.4966 0.3846; neighbours 1 O at 0.97 Å
H ×8 at 0.7269 0.7249 0.3818; neighbours 1 O at 0.97 Å
Se ×8 at 0.6062 0.6808 0.1057; neighbours 3 O at 1.66–1.74 Å
Se ×8 at 0.8504 0.6288 0.2258; neighbours 3 O at 1.69–1.71 Å
O ×8 at 0.5124 0.6464 0.1476; neighbours 1 Se at 1.74 Å, 2 Zn at 2.02–2.06 Å, 1 Na at 2.69 Å
O ×8 at 0.5610 0.8037 0.0034; neighbours 1 Se at 1.68 Å, 1 Zn at 1.98 Å, 2 Na at 2.36–2.69 Å
O ×8 at 0.6112 0.5636 0.5754; neighbours 1 Se at 1.66 Å, 1 Zn at 2.24 Å, 1 Na at 2.33 Å
O ×8 at 0.6298 0.9188 0.3327; neighbours 1 Se at 1.69 Å, 1 Zn at 2.11 Å, 1 Na at 2.40 Å
O ×8 at 0.7544 0.5966 0.4077; neighbours 2 H at 0.97 Å, 1 Na at 2.29 Å
O ×8 at 0.8830 0.8301 0.1715; neighbours 1 Se at 1.69 Å, 1 Zn at 2.01 Å
O ×8 at 0.9420 0.5922 0.3200; neighbours 1 Se at 1.71 Å, 2 Zn at 2.00–2.25 Å
Volume 357.5 Å³ per formula unit, formation energy -36.94 eV per formula unit

---

### NaZn2HSe2O7
Space group Pnma (No. 62), 52 atoms in the conventional cell
Cell: a = 13.224 Å, b = 6.030 Å, c = 8.307 Å
Na ×4 at 0.7498 0.7500 0.6273; neighbours 6 O at 2.28–2.98 Å
Zn ×4 at 0.5000 0.5000 0.5000; neighbours 6 O at 2.02–2.13 Å
Zn ×4 at 0.6132 0.2500 0.7873; neighbours 6 O at 2.06–2.16 Å
H ×4 at 0.6587 0.2500 0.4703; neighbours 1 O at 0.96 Å
Se ×4 at 0.5268 0.7500 0.8820; neighbours 3 O at 1.68–1.70 Å
Se ×4 at 0.6699 0.7500 0.2742; neighbours 3 O at 1.69–1.72 Å
O ×8 at 0.5174 0.5309 0.7540; neighbours 1 Se at 1.70 Å, 2 Zn at 2.13 Å
O ×4 at 0.5885 0.2500 0.0318; neighbours 1 Se at 1.68 Å, 1 Zn at 2.06 Å, 1 Na at 2.28 Å
O ×4 at 0.5991 0.2500 0.5371; neighbours 1 H at 0.96 Å, 3 Zn at 2.02–2.09 Å
O ×4 at 0.6095 0.7500 0.4573; neighbours 1 Se at 1.72 Å, 2 Zn at 2.12 Å, 1 Na at 2.33 Å
O ×8 at 0.7461 0.0417 0.8016; neighbours 1 Se at 1.69 Å, 1 Zn at 2.16 Å, 2 Na at 2.28–2.98 Å
Volume 165.6 Å³ per formula unit, formation energy -18.78 eV per formula unit

---

### Na2H18SiO12
Space group Ibca (No. 73), 264 atoms in the conventional cell
Cell: a = 11.374 Å, b = 11.596 Å, c = 16.812 Å
Na ×16 at 0.0895 0.3771 0.3176; neighbours 6 O at 2.37–2.48 Å
Si ×8 at 0.7500 0.6274 0.0000; neighbours 4 O at 1.59–1.67 Å
H ×16 at 0.3809 0.2657 0.4755; neighbours 1 O at 0.98 Å
H ×16 at 0.9835 0.4003 0.4606; neighbours 1 O at 0.98 Å
H ×16 at 0.1036 0.4430 0.4941; neighbours 1 O at 0.98 Å
H ×16 at 0.3059 0.4552 0.3777; neighbours 1 O at 1.00 Å
H ×16 at 0.2994 0.3220 0.3705; neighbours 1 O at 0.98 Å
H ×16 at 0.4075 0.1297 0.3647; neighbours 1 O at 0.97 Å
H ×16 at 0.5272 0.0964 0.3286; neighbours 1 O at 0.97 Å
H ×16 at 0.1424 0.1313 0.3577; neighbours 1 O at 0.98 Å
H ×16 at 0.1547 0.1430 0.2650; neighbours 1 O at 0.97 Å
O ×16 at 0.3323 0.2136 0.4430; neighbours 1 H at 0.98 Å, 1 Si at 1.67 Å
O ×16 at 0.1645 0.0558 0.4433; neighbours 1 Si at 1.59 Å
O ×16 at 0.0671 0.3797 0.4643; neighbours 2 H at 0.98 Å, 1 Na at 2.48 Å
O ×16 at 0.2988 0.3918 0.3381; neighbours 2 H at 0.98–1.00 Å, 1 Na at 2.41 Å
O ×16 at 0.4433 0.0851 0.3220; neighbours 2 H at 0.97 Å, 2 Na at 2.42–2.44 Å
O ×16 at 0.1148 0.1746 0.3110; neighbours 2 H at 0.97 Å, 2 Na at 2.37–2.40 Å
Volume 277.2 Å³ per formula unit, formation energy -46.59 eV per formula unit